# Crystal structures (calculated, from a machine-learned potential, ±0.07 eV per atom)

### Sm6Ti4Al43
Space group P6_3/mcm (No. 193), 106 atoms in the conventional cell
Cell: a = 11.051 Å, c = 17.859 Å
Sm ×12 at 0.0000 0.4712 0.0957; neighbours 15 Al at 3.08–3.51 Å, 1 Sm at 3.48 Å, 1 Ti at 3.53 Å
Ti ×2 at 0.0000 0.0000 0.0000; neighbours 12 Al at 2.70–2.84 Å
Ti ×6 at 0.0000 0.2720 0.2500; neighbours 10 Al at 2.61–2.71 Å, 2 Sm at 3.53 Å
Al ×12 at 0.5961 0.4474 0.2500; neighbours 1 Ti at 2.69 Å, 7 Al at 2.76–2.85 Å, 2 Sm at 3.10 Å
Al ×12 at 0.0000 0.8445 0.6166; neighbours 2 Ti at 2.70 Å, 9 Al at 2.74–2.98 Å, 1 Sm at 3.51 Å
Al ×12 at 0.4950 0.2475 0.0000; neighbours 6 Al at 2.76–2.85 Å, 4 Sm at 3.12–3.40 Å
Al ×6 at 0.0000 0.8545 0.2500; neighbours 2 Ti at 2.61 Å, 10 Al at 2.78–2.91 Å
Al ×8 at 0.6667 0.3333 0.1265; neighbours 9 Al at 2.74–2.84 Å, 3 Sm at 3.25 Å
Al ×12 at 0.0000 0.7474 0.0296; neighbours 9 Al at 2.76–2.98 Å, 1 Ti at 2.84 Å, 2 Sm at 3.27–3.29 Å
Al ×24 at 0.3926 0.2344 0.1647; neighbours 1 Ti at 2.71 Å, 6 Al at 2.74–2.93 Å, 2 Sm at 3.08–3.35 Å
Volume 944.5 Å³ per formula unit, formation energy -19.34 eV per formula unit
Same arrangement of atoms: Nd6Ti4Al43

### SmUAl4
Space group F-43m (No. 216), 24 atoms in the conventional cell
Cell: a = 7.844 Å
Sm ×4 at 0.7500 0.2500 0.7500; neighbours 12 Al at 3.25 Å, 4 U at 3.40 Å
U ×4 at 0.0000 0.0000 0.5000; neighbours 12 Al at 3.25 Å, 4 Sm at 3.40 Å
Al ×16 at 0.8745 0.8745 0.8745; neighbours 6 Al at 2.76–2.78 Å, 3 U at 3.25 Å, 3 Sm at 3.25 Å
Volume 120.7 Å³ per formula unit, formation energy -2.44 eV per formula unit
Same arrangement of atoms: LaNdAl4, LaYAl4, NdHoAl4, TmNi4In

### Sm6V4Al43
Space group P6_3/mcm (No. 193), 106 atoms in the conventional cell
Cell: a = 10.952 Å, c = 17.742 Å
Sm ×12 at 0.5287 0.0000 0.5954; neighbours 15 Al at 3.07–3.47 Å, 1 Sm at 3.44 Å, 1 V at 3.54 Å
Al ×12 at 0.1451 0.5968 0.7500; neighbours 1 V at 2.67 Å, 7 Al at 2.75–2.83 Å, 2 Sm at 3.07 Å
Al ×12 at 0.1563 0.0000 0.1154; neighbours 2 V at 2.67 Å, 9 Al at 2.72–2.96 Å, 1 Sm at 3.47 Å
Al ×12 at 0.2472 0.4943 0.5000; neighbours 6 Al at 2.73–2.83 Å, 4 Sm at 3.09–3.37 Å
Al ×6 at 0.1454 0.0000 0.7500; neighbours 2 V at 2.54 Å, 10 Al at 2.76–2.91 Å
Al ×8 at 0.3333 0.6667 0.6274; neighbours 9 Al at 2.72–2.83 Å, 3 Sm at 3.23 Å
Al ×12 at 0.2516 0.0000 0.5298; neighbours 9 Al at 2.73–2.95 Å, 1 V at 2.81 Å, 2 Sm at 3.25–3.27 Å
Al ×24 at 0.1590 0.3922 0.6653; neighbours 1 V at 2.68 Å, 8 Al at 2.72–3.02 Å, 2 Sm at 3.07–3.32 Å
V ×2 at 0.0000 0.0000 0.5000; neighbours 12 Al at 2.67–2.81 Å
V ×6 at 0.7328 0.0000 0.7500; neighbours 10 Al at 2.54–2.68 Å, 2 Sm at 3.54 Å
Volume 921.6 Å³ per formula unit, formation energy -18.15 eV per formula unit
Same arrangement of atoms: Dy6Cr4Al43, Y6Cr4Al43, Tm6Cr4Al43, Ho6Mn4Al43

### Sm6V8Al39
Space group P6_3/mcm (No. 193), 106 atoms in the conventional cell
Cell: a = 10.998 Å, c = 17.501 Å
Sm ×12 at 0.5329 0.0000 0.5981; neighbours 13 Al at 3.03–3.48 Å, 3 V at 3.25–3.48 Å, 1 Sm at 3.51 Å
Al ×12 at 0.1522 0.6031 0.7500; neighbours 3 V at 2.71–2.72 Å, 5 Al at 2.74–2.90 Å, 2 Sm at 3.03 Å
Al ×12 at 0.1525 0.0000 0.1175; neighbours 2 V at 2.62–2.65 Å, 9 Al at 2.74–2.91 Å, 1 Sm at 3.48 Å
Al ×12 at 0.2508 0.5017 0.5000; neighbours 4 Al at 2.72–2.81 Å, 2 V at 2.79 Å, 4 Sm at 3.11–3.41 Å
Al ×6 at 0.1512 0.0000 0.7500; neighbours 2 V at 2.52 Å, 10 Al at 2.82–2.88 Å
Al ×12 at 0.2502 0.0000 0.5286; neighbours 9 Al at 2.77–2.93 Å, 1 V at 2.80 Å, 2 Sm at 3.26–3.34 Å
Al ×24 at 0.1614 0.3954 0.6627; neighbours 2 V at 2.67–2.71 Å, 5 Al at 2.74–2.89 Å, 2 Sm at 3.07–3.25 Å
V ×8 at 0.3333 0.6667 0.6319; neighbours 9 Al at 2.67–2.79 Å, 3 Sm at 3.25 Å
V ×2 at 0.0000 0.0000 0.5000; neighbours 12 Al at 2.65–2.80 Å
V ×6 at 0.7368 0.0000 0.7500; neighbours 10 Al at 2.52–2.72 Å, 2 Sm at 3.48 Å
Volume 916.7 Å³ per formula unit, formation energy -17.74 eV per formula unit

### Sm6W4Al43
Space group P6_3/mcm (No. 193), 106 atoms in the conventional cell
Cell: a = 10.993 Å, c = 17.750 Å
Sm ×12 at 0.4699 0.4699 0.9047; neighbours 15 Al at 3.06–3.41 Å, 1 Sm at 3.45 Å, 1 W at 3.53 Å
Al ×24 at 0.8411 0.2356 0.8363; neighbours 6 Al at 2.71–2.89 Å, 1 W at 2.72 Å, 2 Sm at 3.06–3.32 Å
Al ×12 at 0.8390 0.8390 0.3864; neighbours 2 W at 2.68 Å, 7 Al at 2.73–2.96 Å, 1 Sm at 3.41 Å
Al ×12 at 0.7460 0.7460 0.9696; neighbours 9 Al at 2.73–2.99 Å, 1 W at 2.84 Å, 2 Sm at 3.25 Å
Al ×12 at 0.8537 0.4487 0.7500; neighbours 1 W at 2.70 Å, 7 Al at 2.74–2.83 Å, 2 Sm at 3.08 Å
Al ×12 at 0.7529 0.2471 0.0000; neighbours 6 Al at 2.73–2.84 Å, 4 Sm at 3.10–3.39 Å
Al ×8 at 0.6667 0.3333 0.8732; neighbours 9 Al at 2.71–2.83 Å, 3 Sm at 3.24 Å
Al ×6 at 0.8526 0.8526 0.7500; neighbours 2 W at 2.56 Å, 10 Al at 2.81–2.96 Å
W ×6 at 0.2682 0.2682 0.7500; neighbours 10 Al at 2.56–2.72 Å, 2 Sm at 3.53 Å
W ×2 at 0.0000 0.0000 0.0000; neighbours 12 Al at 2.68–2.84 Å
Volume 928.8 Å³ per formula unit, formation energy -16.16 eV per formula unit
Same arrangement of atoms: Tb6Ta4Al43, Er6Ta4Al43, Nd6W4Al43, Gd6Ta4Al43

### Sm2ZnAl
Space group Fm-3m (No. 225), 16 atoms in the conventional cell
Cell: a = 7.252 Å
Sm ×8 at 0.7500 0.7500 0.2500; neighbours 4 Zn at 3.14 Å, 4 Al at 3.14 Å, 6 Sm at 3.63 Å
Al ×4 at 0.5000 0.5000 0.5000; neighbours 8 Sm at 3.14 Å
Zn ×4 at 0.0000 0.0000 0.0000; neighbours 8 Sm at 3.14 Å
Volume 95.4 Å³ per formula unit, formation energy -1.63 eV per formula unit
Same arrangement of atoms: La2AgTl, BeCo2Al, Gd2CdTl, Ca2RhZn